Relaxed crystal structure (computed, from a machine-learned potential, ±3 kJ/mol per atom)

### Mg3As2O8
Space group I-4 (No. 82), 78 atoms in the conventional cell
Cell: a = 6.770 Å, c = 18.760 Å
Mg ×8 at 0.7569 0.7530 0.6261; neighbours 6 O at 2.00–2.17 Å
Mg ×2 at 0.5000 0.5000 0.5000; neighbours 4 O at 2.14 Å
Mg ×4 at 0.5000 0.0000 0.4775; neighbours 6 O at 2.05–2.12 Å
Mg ×4 at 0.0000 0.0000 0.7287; neighbours 6 O at 2.05–2.20 Å
As ×2 at 0.5000 0.0000 0.2500; neighbours 4 O at 1.67 Å
As ×8 at 0.6540 0.2518 0.6256; neighbours 4 O at 1.66–1.73 Å
As ×2 at 0.0000 0.0000 0.5000; neighbours 4 O at 1.68 Å
O ×8 at 0.9499 0.7073 0.7048; neighbours 1 As at 1.67 Å, 2 Mg at 2.00–2.06 Å
O ×8 at 0.7815 0.0483 0.6436; neighbours 1 As at 1.66 Å, 2 Mg at 2.03–2.20 Å
O ×8 at 0.7705 0.4582 0.5978; neighbours 1 As at 1.69 Å, 2 Mg at 2.07–2.12 Å
O ×8 at 0.5098 0.7035 0.6904; neighbours 1 As at 1.67 Å, 2 Mg at 2.05–2.09 Å
O ×8 at 0.5061 0.7769 0.5545; neighbours 1 As at 1.73 Å, 3 Mg at 2.09–2.17 Å
O ×8 at 0.2093 0.9405 0.4569; neighbours 1 As at 1.68 Å, 2 Mg at 2.01–2.05 Å
Volume 143.3 Å³ per formula unit, formation energy -2991 kJ/mol

* * *

Relaxed crystal structures (±0.9 kcal/mol per atom)

### Mg5B3O9F
Space group Pnma (No. 62), 72 atoms in the conventional cell
Cell: a = 10.006 Å, b = 14.757 Å, c = 4.513 Å
Mg ×8 at 0.8686 0.0571 0.5001; neighbours 6 O at 2.03–2.20 Å
Mg ×8 at 0.3488 0.8512 0.0102; neighbours 1 F at 1.97 Å, 5 O at 2.05–2.10 Å
Mg ×4 at 0.0808 0.7500 0.9961; neighbours 1 F at 1.97 Å, 5 O at 2.04–2.14 Å
B ×8 at 0.4258 0.5760 0.4641; neighbours 3 O at 1.37–1.39 Å
B ×4 at 0.7223 0.7500 0.9549; neighbours 3 O at 1.37 Å
O ×8 at 0.9460 0.9456 0.7432; neighbours 1 B at 1.37 Å, 3 Mg at 2.05–2.16 Å
O ×8 at 0.0082 0.8646 0.1896; neighbours 1 B at 1.39 Å, 3 Mg at 2.04–2.20 Å
O ×8 at 0.2007 0.8291 0.7021; neighbours 1 B at 1.38 Å, 3 Mg at 2.03–2.14 Å
O ×8 at 0.8153 0.5456 0.1951; neighbours 1 B at 1.39 Å, 3 Mg at 2.05–2.12 Å
O ×4 at 0.7538 0.7500 0.2502; neighbours 1 B at 1.37 Å, 3 Mg at 2.08 Å
F ×4 at 0.0578 0.2500 0.3136; neighbours 3 Mg at 1.97 Å
Volume 166.6 Å³ per formula unit, formation energy −1291 kcal/mol

---

### LiThF5
Space group I4_1/a (No. 88), 112 atoms in the conventional cell, origin choice 2
Cell: a = 15.019 Å, c = 6.545 Å
Li ×16 at 0.9410 0.3298 0.2733; neighbours 6 F at 1.91–2.18 Å
Th ×16 at 0.0605 0.5566 0.2503; neighbours 9 F at 2.30–2.51 Å
F ×16 at 0.0690 0.4539 0.9907; neighbours 1 Li at 2.18 Å, 2 Th at 2.30–2.51 Å
F ×16 at 0.1573 0.4524 0.3846; neighbours 2 Th at 2.31–2.33 Å
F ×16 at 0.0498 0.6730 0.0178; neighbours 3 Li at 1.91–2.09 Å, 1 Th at 2.32 Å
F ×16 at 0.9623 0.4466 0.3766; neighbours 1 Li at 1.91 Å, 2 Th at 2.36–2.47 Å
F ×16 at 0.1065 0.6847 0.4233; neighbours 1 Li at 2.12 Å, 2 Th at 2.34–2.35 Å
Volume 92.3 Å³ per formula unit, formation energy −657 kcal/mol